# Relaxed crystal structure (calculated, from a machine-learned potential, ±0.03 eV/atom)

### NaPrZrTiO6
Space group F-43m (No. 216), 40 atoms in the conventional cell
Cell: a = 7.924 Å
Na ×4 at 0.7500 0.2500 0.2500; neighbours 12 O at 2.80 Å
Pr ×4 at 0.2500 0.7500 0.7500; neighbours 12 O at 2.80 Å
Zr ×4 at 0.5000 0.5000 0.5000; neighbours 6 O at 2.04 Å
Ti ×4 at 0.0000 0.5000 0.5000; neighbours 6 O at 1.92 Å
O ×24 at 0.5000 0.5000 0.7575; neighbours 1 Ti at 1.92 Å, 1 Zr at 2.04 Å, 2 Na at 2.80 Å, 2 Pr at 2.80 Å
Volume 124.4 Å³ per formula unit, formation energy −3.284 eV/atom
Same arrangement of atoms: CaLaCrSnO6, CaTbEuNbO6, PrEuCrNbO6, KLaSmFeO6